NaLaZr2O6 polymorphs (computed, ±7 meV/atom)

A) Cm, 133.6 Å³ per formula unit, relative energy 0 meV/atom; a = 8.122 Å, b = 8.059 Å, c = 5.735 Å, β = 134.6 °
   Na (0.505, 0.500, 0.017): 7 O at 2.42–3.00 Å
   La (0.009, 0.500, 0.990): 12 O at 2.36–3.37 Å
   Zr (0.001, 0.248, 0.499): 6 O at 2.07–2.12 Å
   O (0.478, 0.500, 0.569): 2 Zr at 2.07 Å, 1 Na at 2.42 Å, 2 La at 2.78–3.14 Å
   O (0.000, 0.500, 0.393): 2 Zr at 2.12 Å, 2 La at 2.36–3.37 Å, 2 Na at 2.94–3.00 Å
   O (0.759, 0.692, 0.518): 2 Zr at 2.07–2.10 Å, 2 La at 2.48–3.29 Å, 1 Na at 2.56 Å
   O (0.244, 0.301, 0.999): 2 Zr at 2.08 Å, 2 La at 2.46–3.27 Å, 1 Na at 2.61 Å
B) Imm2, 133.5 Å³ per formula unit, relative energy 0 meV/atom; a = 5.776 Å, b = 8.063 Å, c = 5.735 Å
   Na (0.000, 0.500, 0.513): 7 O at 2.41–2.97 Å
   La (0.000, 0.000, 0.481): 12 O at 2.36–3.38 Å
   Zr (0.500, 0.248, 0.498): 6 O at 2.07–2.12 Å
   O (0.758, 0.805, 0.257): 2 Zr at 2.08–2.09 Å, 2 La at 2.47–3.28 Å, 1 Na at 2.58 Å
   O (0.500, 0.000, 0.592): 2 Zr at 2.07 Å, 1 Na at 2.41 Å, 2 La at 2.96 Å
   O (0.500, 0.500, 0.392): 2 Zr at 2.12 Å, 2 La at 2.36–3.38 Å, 2 Na at 2.97 Å